# Crystal structure (calculated, from a machine-learned potential, ±0.05 eV per atom)

Ca3Fe2N4
Space group P1 (No. 1), 9 atoms in the conventional cell
Cell: a = 4.860 Å, b = 5.443 Å, c = 6.412 Å, α = 65.86 °, β = 67.75 °, γ = 89.77 °
Ca ×1 at 0.2217 0.2264 0.5684; neighbours 6 N at 2.43–2.95 Å
Ca ×1 at 0.7875 0.7946 0.4314; neighbours 6 N at 2.44–2.87 Å
Ca ×1 at 0.5224 0.0599 0.9999; neighbours 5 N at 2.43–2.86 Å
Fe ×1 at 0.8850 0.4017 0.2172; neighbours 3 N at 1.75–1.81 Å, 1 Fe at 2.32 Å
Fe ×1 at 0.1006 0.6268 0.7825; neighbours 3 N at 1.75–1.81 Å, 1 Fe at 2.32 Å
N ×1 at 0.7330 0.2552 0.5453; neighbours 1 Fe at 1.75 Å, 5 Ca at 2.43–2.87 Å
N ×1 at 0.2750 0.8109 0.4552; neighbours 1 Fe at 1.75 Å, 5 Ca at 2.43–2.95 Å
N ×1 at 0.9079 0.7502 0.0098; neighbours 2 Fe at 1.79 Å, 3 Ca at 2.52–2.80 Å
N ×1 at 0.0670 0.2719 0.9902; neighbours 2 Fe at 1.81 Å, 4 Ca at 2.50–2.86 Å
Volume 140.9 Å³ per formula unit, formation energy -4.85 eV per formula unit